Relaxed crystal structure (calculated, from a machine-learned potential, ±0.03 eV per atom)

Li3VCPO7
Space group P2_1 (No. 4), 26 atoms in the conventional cell
Cell: a = 4.769 Å, b = 6.283 Å, c = 8.596 Å, β = 92.70 °
Li ×2 at 0.1815 0.5879 0.8721; neighbours 4 O at 1.92–2.14 Å
Li ×2 at 0.7003 0.5711 0.6860; neighbours 4 O at 1.90–1.98 Å
Li ×2 at 0.2728 0.2861 0.6302; neighbours 5 O at 1.94–2.22 Å
V ×2 at 0.7459 0.0283 0.7575; neighbours 6 O at 2.08–2.42 Å
P ×2 at 0.2063 0.7900 0.5749; neighbours 4 O at 1.52–1.54 Å
C ×2 at 0.2928 0.2023 0.9756; neighbours 3 O at 1.28–1.31 Å
O ×2 at 0.5475 0.1468 0.9594; neighbours 1 C at 1.28 Å, 1 Li at 1.93 Å, 1 V at 2.15 Å
O ×2 at 0.8012 0.7177 0.8846; neighbours 1 C at 1.31 Å, 2 Li at 1.98–2.00 Å, 1 V at 2.25 Å
O ×2 at 0.1274 0.2503 0.8595; neighbours 1 C at 1.28 Å, 2 Li at 2.13 Å, 1 V at 2.42 Å
O ×2 at 0.3482 0.9818 0.6521; neighbours 1 P at 1.52 Å, 1 Li at 1.95 Å, 1 V at 2.08 Å
O ×2 at 0.3039 0.5901 0.6631; neighbours 1 P at 1.53 Å, 3 Li at 1.90–1.94 Å
O ×2 at 0.7335 0.2864 0.6001; neighbours 1 P at 1.54 Å, 2 Li at 1.94–2.22 Å, 1 V at 2.11 Å
O ×2 at 0.8857 0.8110 0.5867; neighbours 1 P at 1.54 Å, 2 Li at 1.96–1.98 Å, 1 V at 2.13 Å
Volume 128.6 Å³ per formula unit, formation energy -30.10 eV per formula unit

---

Relaxed crystal structures (±5 kJ/mol per atom)

### MgCo4Fe2O8
Space group C2/m (No. 12), 30 atoms in the conventional cell
Cell: a = 10.145 Å, b = 5.825 Å, c = 6.171 Å, β = 122.72 °
Mg ×2; neighbours 6 O at 2.12–2.21 Å
Fe ×2; neighbours 6 O at 2.07–2.13 Å
Fe ×2; neighbours 6 O at 1.91–2.08 Å
Co ×4; neighbours 6 O at 1.94–2.18 Å
Co ×4; neighbours 4 O at 1.84–2.05 Å
O ×4; neighbours 3 Co at 1.84–1.94 Å, 1 Fe at 1.91 Å
O ×4; neighbours 3 Co at 2.01–2.13 Å, 1 Fe at 2.07 Å, 1 Mg at 2.21 Å
O ×8; neighbours 2 Co at 2.05–2.18 Å, 2 Fe at 2.08–2.13 Å, 1 Mg at 2.12 Å
Volume 153.4 Å³ per formula unit, formation energy -2159 kJ/mol

---

### BaEuDySnO6
Space group F-43m (No. 216), 40 atoms in the conventional cell
Cell: a = 8.349 Å
Ba ×4; neighbours 12 O at 2.95 Å
Eu ×4; neighbours 12 O at 2.95 Å
Dy ×4; neighbours 6 O at 2.15 Å
Sn ×4; neighbours 6 O at 2.02 Å
O ×24; neighbours 1 Sn at 2.02 Å, 1 Dy at 2.15 Å, 2 Eu at 2.95 Å, 2 Ba at 2.95 Å
Volume 145.5 Å³ per formula unit, formation energy -2790 kJ/mol

---

### EuPd2Bi
Space group Fm-3m (No. 225), 16 atoms in the conventional cell
Cell: a = 6.906 Å
Eu ×4; neighbours 8 Pd at 2.99 Å, 6 Bi at 3.45 Å, 12 Eu at 4.88 Å
Bi ×4; neighbours 8 Pd at 2.99 Å, 6 Eu at 3.45 Å
Pd ×8; neighbours 4 Bi at 2.99 Å, 4 Eu at 2.99 Å, 6 Pd at 3.45 Å
Volume 82.3 Å³ per formula unit, formation energy -238 kJ/mol

---

### PNSCl4O2
Space group P2_1/c (No. 14), 216 atoms in the conventional cell
Cell: a = 14.930 Å, b = 18.240 Å, c = 16.414 Å, β = 91.80 °
P ×4; neighbours 1 N at 1.56 Å, 3 Cl at 1.95 Å
P ×4; neighbours 1 N at 1.56 Å, 3 Cl at 1.96–1.98 Å
P ×4; neighbours 1 N at 1.56 Å, 3 Cl at 1.95–1.98 Å
P ×4; neighbours 1 N at 1.56 Å, 3 Cl at 1.95–1.97 Å
P ×4; neighbours 1 N at 1.56 Å, 3 Cl at 1.95–1.97 Å
P ×4; neighbours 1 N at 1.56 Å, 3 Cl at 1.96–1.97 Å
S ×4; neighbours 2 O at 1.42 Å, 1 N at 1.57 Å, 1 Cl at 2.05 Å
S ×4; neighbours 2 O at 1.42 Å, 1 N at 1.57 Å, 1 Cl at 2.05 Å
S ×4; neighbours 2 O at 1.42 Å, 1 N at 1.57 Å, 1 Cl at 2.05 Å
S ×4; neighbours 2 O at 1.42 Å, 1 N at 1.57 Å, 1 Cl at 2.05 Å
S ×4; neighbours 2 O at 1.42 Å, 1 N at 1.57 Å, 1 Cl at 2.06 Å
S ×4; neighbours 2 O at 1.42 Å, 1 N at 1.57 Å, 1 Cl at 2.04 Å
N ×4; neighbours 1 P at 1.56 Å, 1 S at 1.57 Å
N ×4; neighbours 1 P at 1.56 Å, 1 S at 1.57 Å
N ×4; neighbours 1 P at 1.56 Å, 1 S at 1.57 Å
N ×4; neighbours 1 P at 1.56 Å, 1 S at 1.57 Å
N ×4; neighbours 1 P at 1.56 Å, 1 S at 1.57 Å
N ×4; neighbours 1 P at 1.56 Å, 1 S at 1.57 Å
Cl ×4; neighbours 1 S at 2.05 Å
Cl ×4; neighbours 1 P at 1.97 Å
Cl ×4; neighbours 1 P at 1.95 Å
Cl ×4; neighbours 1 P at 1.96 Å
Cl ×4; neighbours 1 S at 2.05 Å
Cl ×4; neighbours 1 P at 1.98 Å
Cl ×4; neighbours 1 P at 1.96 Å
Cl ×4; neighbours 1 P at 1.96 Å
Cl ×4; neighbours 1 S at 2.05 Å
Cl ×4; neighbours 1 P at 1.98 Å
Cl ×4; neighbours 1 P at 1.95 Å
Cl ×4; neighbours 1 P at 1.96 Å
Cl ×4; neighbours 1 S at 2.05 Å
Cl ×4; neighbours 1 P at 1.97 Å
Cl ×4; neighbours 1 P at 1.95 Å
Cl ×4; neighbours 1 P at 1.96 Å
Cl ×4; neighbours 1 S at 2.06 Å
Cl ×4; neighbours 1 P at 1.97 Å
Cl ×4; neighbours 1 P at 1.95 Å
Cl ×4; neighbours 1 P at 1.97 Å
Cl ×4; neighbours 1 S at 2.04 Å
Cl ×4; neighbours 1 P at 1.97 Å
Cl ×4; neighbours 1 P at 1.96 Å
Cl ×4; neighbours 1 P at 1.96 Å
O ×4; neighbours 1 S at 1.42 Å
O ×4; neighbours 1 S at 1.43 Å
O ×4; neighbours 1 S at 1.42 Å
O ×4; neighbours 1 S at 1.43 Å
O ×4; neighbours 1 S at 1.42 Å
O ×4; neighbours 1 S at 1.43 Å
O ×4; neighbours 1 S at 1.42 Å
O ×4; neighbours 1 S at 1.43 Å
O ×4; neighbours 1 S at 1.42 Å
O ×4; neighbours 1 S at 1.43 Å
O ×4; neighbours 1 S at 1.42 Å
O ×4; neighbours 1 S at 1.43 Å
Volume 186.1 Å³ per formula unit, formation energy -668 kJ/mol

---

### MgSmTiS4
Space group Imma (No. 74), 28 atoms in the conventional cell
Cell: a = 7.500 Å, b = 7.767 Å, c = 10.811 Å
Sm ×4; neighbours 6 S at 2.73–2.76 Å
Mg ×4; neighbours 4 S at 2.43–2.49 Å
Ti ×4; neighbours 6 S at 2.50–2.56 Å
S ×8; neighbours 1 Mg at 2.49 Å, 2 Ti at 2.56 Å, 1 Sm at 2.76 Å
S ×8; neighbours 1 Mg at 2.43 Å, 1 Ti at 2.50 Å, 2 Sm at 2.73 Å
Volume 157.4 Å³ per formula unit, formation energy -1209 kJ/mol

---

### La4S4Cl2O
Space group Cmc2_1 (No. 36), 44 atoms in the conventional cell
Cell: a = 9.208 Å, b = 16.204 Å, c = 6.979 Å
La ×4; neighbours 1 O at 2.42 Å, 6 S at 2.84–3.38 Å, 2 Cl at 3.36 Å
La ×4; neighbours 1 O at 2.36 Å, 5 S at 2.84–3.17 Å, 2 Cl at 2.90 Å
La ×8; neighbours 1 O at 2.37 Å, 5 S at 2.83–3.29 Å, 2 Cl at 2.90–2.94 Å
S ×4; neighbours 5 La at 2.91–3.29 Å
S ×8; neighbours 6 La at 2.84–3.38 Å
S ×4; neighbours 4 La at 2.83–3.06 Å
Cl ×8; neighbours 4 La at 2.90–3.36 Å
O ×4; neighbours 4 La at 2.36–2.42 Å
Volume 260.3 Å³ per formula unit, formation energy -2959 kJ/mol